Relaxed crystal structures (calculated, from a machine-learned potential, ±0.05 eV/atom)

MgDy2Tl
Space group Fm-3m (No. 225), 16 atoms in the conventional cell
Cell: a = 7.469 Å
Dy ×8 at 0.7500 0.7500 0.7500
Mg ×4 at 0.5000 0.5000 0.5000
Tl ×4 at 0.5000 0.5000 0.0000
Volume 104.2 Å³ per formula unit, formation energy -0.332 eV/atom
Same arrangement of atoms: Ho2PtCu, Ca2AgAu, Lu2CuAu, LiY2Hg

MgDyTl
Space group P-62m (No. 189), 9 atoms in the conventional cell
Cell: a = 7.501 Å, c = 4.563 Å
Dy ×3 at 0.5745 0.0000 0.5000
Mg ×3 at 0.2445 0.0000 0.0000
Tl ×2 at 0.3333 0.6667 0.0000
Tl ×1 at 0.0000 0.0000 0.5000
Volume 74.1 Å³ per formula unit, formation energy -0.479 eV/atom
Same arrangement of atoms: LiTmGe, ScIrP, TmCuAl, TmAgGe

* * *

Relaxed crystal structures (±5 kJ/mol per atom)

### Mg2DyTm
Space group Fm-3m (No. 225), 16 atoms in the conventional cell
Cell: a = 7.496 Å
Dy ×4 at 0.5000 0.0000 0.5000; neighbours 8 Mg at 3.25 Å, 6 Tm at 3.75 Å
Tm ×4 at 0.5000 0.5000 0.5000; neighbours 8 Mg at 3.25 Å, 6 Dy at 3.75 Å
Mg ×8 at 0.2500 0.7500 0.7500; neighbours 4 Tm at 3.25 Å, 4 Dy at 3.25 Å
Volume 105.3 Å³ per formula unit, formation energy -36 kJ/mol
Same arrangement of atoms: CaAgHg2, YScZn2, CaPmCd2, SmTmZn2

### Mg2DyY
Space group Fm-3m (No. 225), 16 atoms in the conventional cell
Cell: a = 7.553 Å
Dy ×4 at 0.5000 0.5000 0.0000; neighbours 8 Mg at 3.27 Å, 6 Y at 3.78 Å
Y ×4 at 0.5000 0.0000 0.0000; neighbours 8 Mg at 3.27 Å, 6 Dy at 3.78 Å
Mg ×8 at 0.7500 0.2500 0.2500; neighbours 4 Y at 3.27 Å, 4 Dy at 3.27 Å
Volume 107.7 Å³ per formula unit, formation energy -42 kJ/mol
Same arrangement of atoms: NdLuTl2, LuScHg2, Li2AgCd, LiAuAl2

### MgDyZn2
Space group Fm-3m (No. 225), 16 atoms in the conventional cell
Cell: a = 6.777 Å
Dy ×4 at 0.5000 0.5000 0.5000; neighbours 8 Zn at 2.93 Å, 6 Mg at 3.39 Å, 12 Dy at 4.79 Å
Mg ×4 at 0.0000 0.0000 0.0000; neighbours 8 Zn at 2.93 Å, 6 Dy at 3.39 Å
Zn ×8 at 0.2500 0.2500 0.2500; neighbours 4 Dy at 2.93 Å, 4 Mg at 2.93 Å
Volume 77.8 Å³ per formula unit, formation energy -127 kJ/mol